Reactions of solids, 0 K (computed, from a machine-learned potential)

Cs2Te + BeBr2 = 2 CsBr + BeTe   -2.06 ± 0.18 eV
4 RbF + ZrTe2 = 2 Rb2Te + ZrF4   -0.73 ± 0.3 eV
3 CaSe + Sc2S3 = 3 CaS + Sc2Se3   0.33 ± 0.3 eV